Crystal structure (computed, ±3 kJ/mol per atom)

### LiNiP3O9
Space group R3 (No. 146), 42 atoms in the conventional cell
Cell: a = 9.916 Å, c = 6.839 Å
Li ×3 at 0.6667 0.3333 0.9646
Ni ×3 at 0.6667 0.3333 0.3371
P ×9 at 0.6578 0.8928 0.8544
O ×9 at 0.6235 0.0136 0.7396
O ×9 at 0.7776 0.5143 0.1370
O ×9 at 0.8605 0.3988 0.4954
Volume 194.1 Å³ per formula unit, formation energy -3133 kJ/mol
Same arrangement of atoms: LiFeP3O9, MgNiP3O9, LiMnP3O9, LiVP3O9


Crystal structures (±0.03 eV/atom)

LiNi2P2O8
Space group Pca2_1 (No. 29), 52 atoms in the conventional cell
Cell: a = 9.874 Å, b = 4.838 Å, c = 13.858 Å
Li ×4 at 0.7362 0.5585 0.7531; neighbours 4 O at 1.94–1.96 Å
Ni ×4 at 0.5418 0.0613 0.7504; neighbours 4 O at 1.79–1.87 Å
Ni ×4 at 0.7391 0.5537 0.0009; neighbours 4 O at 1.94–1.98 Å
P ×4 at 0.5182 0.4377 0.3761; neighbours 4 O at 1.50–1.57 Å
P ×4 at 0.7088 0.0657 0.1282; neighbours 4 O at 1.50–1.57 Å
O ×4 at 0.4941 0.8783 0.8586; neighbours 1 P at 1.55 Å, 1 Ni at 1.80 Å
O ×4 at 0.5500 0.4861 0.9693; neighbours 1 P at 1.50 Å, 1 Ni at 1.95 Å
O ×4 at 0.5537 0.4304 0.7864; neighbours 1 P at 1.57 Å, 1 Ni at 1.86 Å, 1 Li at 1.96 Å
O ×4 at 0.5575 0.9940 0.1439; neighbours 1 P at 1.55 Å, 1 Ni at 1.79 Å
O ×4 at 0.6673 0.5228 0.3748; neighbours 1 P at 1.53 Å, 1 Li at 1.94 Å, 1 Ni at 1.98 Å
O ×4 at 0.7163 0.9445 0.7184; neighbours 1 P at 1.57 Å, 1 Ni at 1.87 Å, 1 Li at 1.94 Å
O ×4 at 0.7436 0.9413 0.5347; neighbours 1 P at 1.50 Å, 1 Ni at 1.94 Å
O ×4 at 0.7320 0.3782 0.1301; neighbours 1 P at 1.53 Å, 1 Li at 1.94 Å, 1 Ni at 1.98 Å
Volume 165.5 Å³ per formula unit, formation energy -1.985 eV/atom

LiNiPO4
Space group Pna2_1 (No. 33), 28 atoms in the conventional cell
Cell: a = 11.115 Å, b = 5.932 Å, c = 4.867 Å
Li ×4 at 0.3186 0.0071 0.2437; neighbours 4 O at 1.89–1.99 Å
Ni ×4 at 0.4197 0.2479 0.7376; neighbours 4 O at 1.93–1.97 Å
P ×4 at 0.3358 0.5123 0.2521; neighbours 4 O at 1.53 Å
O ×4 at 0.4098 0.7235 0.1761; neighbours 1 P at 1.54 Å, 1 Ni at 1.93 Å, 1 Li at 1.99 Å
O ×4 at 0.3926 0.2957 0.1330; neighbours 1 P at 1.54 Å, 1 Ni at 1.97 Å, 1 Li at 1.97 Å
O ×4 at 0.2922 0.0369 0.6384; neighbours 1 P at 1.53 Å, 1 Ni at 1.95 Å, 1 Li at 1.95 Å
O ×4 at 0.3318 0.4916 0.5652; neighbours 1 P at 1.53 Å, 1 Li at 1.89 Å, 1 Ni at 1.94 Å
Volume 80.2 Å³ per formula unit, formation energy -2.205 eV/atom